# Relaxed crystal structure (computed, from a machine-learned potential, ±0.03 eV/atom)

K3Au3Br8
Space group C2/c (No. 15), 56 atoms in the conventional cell
Cell: a = 11.963 Å, b = 7.704 Å, c = 18.718 Å, β = 98.29 °
K ×8; neighbours 9 Br at 3.26–4.02 Å
K ×4; neighbours 8 Br at 3.23–3.90 Å
Au ×4; neighbours 4 Br at 2.44 Å
Au ×8; neighbours 2 Br at 2.41 Å
Br ×8; neighbours 1 Au at 2.41 Å, 3 K at 3.23–4.02 Å
Br ×8; neighbours 1 Au at 2.41 Å, 4 K at 3.25–3.92 Å
Br ×8; neighbours 1 Au at 2.44 Å, 2 K at 3.34–3.46 Å
Br ×8; neighbours 1 Au at 2.45 Å, 4 K at 3.49–3.84 Å
Volume 426.8 Å³ per formula unit, formation energy -0.926 eV/atom

---

# Relaxed crystal structure (±0.7 kcal/mol per atom)

### KAuBr4O2
Space group P2_1/c (No. 14), 16 atoms in the conventional cell
Cell: a = 3.936 Å, b = 13.023 Å, c = 8.449 Å, β = 107.07 °
K ×2 at 0.0000 0.0000 0.5000; neighbours 4 O at 2.69 Å, 4 Br at 3.44–3.47 Å
Au ×2 at 0.0000 0.5000 0.5000; neighbours 2 Br at 2.41 Å
Br ×4 at 0.3083 0.6215 0.7079; neighbours 1 Au at 2.41 Å, 2 K at 3.44–3.47 Å
Br ×4 at 0.8261 0.6541 0.3206; neighbours 1 O at 1.72 Å
O ×4 at 0.4226 0.3816 0.8756; neighbours 1 Br at 1.72 Å, 2 K at 2.69 Å
Volume 207.0 Å³ per formula unit, formation energy -62 kcal/mol